# Relaxed crystal structures (computed, ±6 kJ/mol per atom)

### CuU2H24P2O24
Space group P4/nnc (No. 126), 106 atoms in the conventional cell, origin choice 2
Cell: a = 6.996 Å, c = 20.599 Å
U ×4 at 0.2500 0.2500 0.0424; neighbours 6 O at 1.78–2.30 Å
Cu ×2 at 0.2500 0.2500 0.2500; neighbours 4 O at 1.92 Å
P ×4 at 0.7500 0.2500 0.0000; neighbours 4 O at 1.54 Å
H ×16 at 0.5914 0.9036 0.1597; neighbours 1 O at 0.98 Å
H ×16 at 0.6462 0.0830 0.1199; neighbours 1 O at 0.97 Å
H ×16 at 0.5973 0.1676 0.2207; neighbours 1 O at 0.98 Å
O ×4 at 0.2500 0.2500 0.1293; neighbours 1 U at 1.79 Å
O ×4 at 0.2500 0.2500 0.9560; neighbours 1 U at 1.78 Å
O ×8 at 0.5239 0.2500 0.2500; neighbours 2 H at 0.98 Å, 1 Cu at 1.92 Å
O ×16 at 0.5767 0.2135 0.0441; neighbours 1 P at 1.54 Å, 1 U at 2.30 Å
O ×16 at 0.6719 0.0182 0.1608; neighbours 2 H at 0.97 Å
Volume 504.1 Å³ per formula unit, formation energy -8411 kJ/mol

### Na14Ga4Zr4Si9S3O48
Space group P1 (No. 1), 246 atoms in the conventional cell
Cell: a = 8.950 Å, b = 15.517 Å, c = 21.778 Å, α = 90.80 °, β = 90.00 °, γ = 90.04 °
Na: neighbours 5 to 8 O at 2.27–3.05 Å
Zr: neighbours 6 O at 1.94–2.32 Å
Ga: neighbours 5 to 6 O at 1.82–2.32 Å
Si: neighbours 4 O at 1.60–1.66 Å
S: neighbours 4 O at 1.44–1.51 Å
O: neighbours 0 to 1 Si at 1.60–1.66 Å, 0 to 1 Ga at 1.82–2.32 Å, 0 to 3 Na at 2.27–3.05 Å, 0 to 1 S at 1.44–1.51 Å, 0 to 1 Zr at 1.94–2.32 Å
Volume 1008.0 Å³ per formula unit, formation energy -21119 kJ/mol

### Ce2ZrS5
Space group Pnma (No. 62), 32 atoms in the conventional cell
Cell: a = 11.356 Å, b = 8.110 Å, c = 7.299 Å
Ce ×8 at 0.6721 0.0011 0.5553; neighbours 9 S at 2.86–3.44 Å
Zr ×4 at 0.5100 0.2500 0.0738; neighbours 7 S at 2.55–2.71 Å
S ×8 at 0.4240 0.4639 0.8227; neighbours 2 Zr at 2.55–2.71 Å, 3 Ce at 2.98–3.44 Å
S ×4 at 0.6922 0.2500 0.8560; neighbours 1 Zr at 2.61 Å, 4 Ce at 2.94–2.99 Å
S ×4 at 0.5043 0.2500 0.4437; neighbours 1 Zr at 2.70 Å, 4 Ce at 2.86–2.89 Å
S ×4 at 0.2904 0.2500 0.1636; neighbours 1 Zr at 2.58 Å, 4 Ce at 2.90–2.92 Å
Volume 168.1 Å³ per formula unit, formation energy -1749 kJ/mol

### CuCrO4
Space group Cmcm (No. 63), 24 atoms in the conventional cell
Cell: a = 5.418 Å, b = 8.901 Å, c = 5.878 Å
Cr ×4 at 0.0000 0.8704 0.2500; neighbours 4 O at 1.59–1.73 Å
Cu ×4 at 0.0000 0.5000 0.5000; neighbours 6 O at 1.96–2.38 Å
O ×8 at 0.2634 0.0192 0.7500; neighbours 1 Cr at 1.73 Å, 2 Cu at 1.96 Å
O ×8 at 0.0000 0.2334 0.9711; neighbours 1 Cr at 1.59 Å, 1 Cu at 2.38 Å
Volume 70.9 Å³ per formula unit, formation energy -793 kJ/mol

### LiCd4HGe5O15
Space group P-1 (No. 2), 52 atoms in the conventional cell
Cell: a = 7.029 Å, b = 7.891 Å, c = 12.233 Å, α = 105.40 °, β = 93.08 °, γ = 94.58 °
Li ×2 at 0.6765 0.8629 0.4048; neighbours 4 O at 1.94–2.10 Å
Cd ×2 at 0.0547 0.0961 0.1499; neighbours 6 O at 2.22–2.38 Å
Cd ×2 at 0.7259 0.2550 0.9821; neighbours 5 O at 2.19–2.51 Å
Cd ×2 at 0.8175 0.4633 0.2648; neighbours 6 O at 2.20–2.34 Å
Cd ×2 at 0.8674 0.6822 0.5569; neighbours 6 O at 2.25–2.40 Å
Ge ×2 at 0.5705 0.0252 0.1743; neighbours 4 O at 1.72–1.79 Å
Ge ×2 at 0.8938 0.1436 0.6476; neighbours 4 O at 1.71–1.79 Å
Ge ×2 at 0.7788 0.6807 0.0420; neighbours 4 O at 1.72–1.77 Å
Ge ×2 at 0.7052 0.4905 0.7743; neighbours 4 O at 1.72–1.76 Å
Ge ×2 at 0.6401 0.2230 0.4431; neighbours 4 O at 1.72–1.78 Å
H ×2 at 0.5222 0.5784 0.3864; neighbours 1 O at 1.03 Å
O ×2 at 0.2286 0.7244 0.2407; neighbours 2 Ge at 1.76–1.79 Å
O ×2 at 0.5106 0.5052 0.3027; neighbours 1 H at 1.03 Å, 1 Ge at 1.75 Å, 1 Cd at 2.26 Å
O ×2 at 0.8402 0.5105 0.0961; neighbours 1 Ge at 1.72 Å, 2 Cd at 2.19–2.20 Å
O ×2 at 0.6520 0.9724 0.8902; neighbours 1 Ge at 1.72 Å, 2 Cd at 2.22 Å
O ×2 at 0.9032 0.7379 0.3790; neighbours 1 Ge at 1.74 Å, 1 Li at 1.94 Å, 2 Cd at 2.26–2.35 Å
O ×2 at 0.5654 0.7071 0.4969; neighbours 1 Ge at 1.72 Å, 1 Li at 2.02 Å, 1 Cd at 2.25 Å
O ×2 at 0.1206 0.3799 0.2683; neighbours 1 Ge at 1.72 Å, 3 Cd at 2.28–2.32 Å
O ×2 at 0.9418 0.9519 0.6788; neighbours 1 Ge at 1.71 Å, 2 Cd at 2.23–2.25 Å
O ×2 at 0.6021 0.7969 0.1185; neighbours 2 Ge at 1.76–1.79 Å, 1 Cd at 2.51 Å
O ×2 at 0.6443 0.5649 0.9134; neighbours 2 Ge at 1.74–1.77 Å
O ×2 at 0.4202 0.9560 0.6787; neighbours 2 Ge at 1.76 Å, 1 Li at 2.10 Å
O ×2 at 0.0341 0.1759 0.9756; neighbours 1 Ge at 1.73 Å, 3 Cd at 2.30–2.38 Å
O ×2 at 0.2665 0.9119 0.4754; neighbours 2 Ge at 1.77 Å, 1 Li at 1.98 Å
O ×2 at 0.7459 0.1753 0.1509; neighbours 1 Ge at 1.73 Å, 3 Cd at 2.31–2.33 Å
O ×2 at 0.1834 0.6145 0.5636; neighbours 1 Ge at 1.73 Å, 3 Cd at 2.33–2.40 Å
Volume 325.0 Å³ per formula unit, formation energy -4542 kJ/mol

### NaSi6O12
Space group I-43m (No. 217), 304 atoms in the conventional cell
Cell: a = 18.475 Å
Na ×8 at 0.1107 0.1107 0.1107; neighbours 3 Na at 3.49 Å
Na ×8 at 0.4316 0.4316 0.4316; neighbours 6 Na at 3.49–3.57 Å
Si ×48 at 0.0840 0.2020 0.3201; neighbours 4 O at 1.60–1.62 Å
Si ×48 at 0.4169 0.2990 0.1806; neighbours 4 O at 1.60 Å
O ×24 at 0.2439 0.2439 0.0933; neighbours 2 Si at 1.62 Å
O ×24 at 0.2555 0.2555 0.4074; neighbours 2 Si at 1.61 Å
O ×48 at 0.2516 0.1149 0.3847; neighbours 2 Si at 1.61 Å
O ×24 at 0.1271 0.1271 0.3155; neighbours 2 Si at 1.60 Å
O ×24 at 0.3746 0.3746 0.1864; neighbours 2 Si at 1.60 Å
O ×48 at 0.0005 0.1852 0.3356; neighbours 2 Si at 1.60 Å
Volume 394.1 Å³ per formula unit, formation energy -5435 kJ/mol

### ScH16C3S3O17F9
Space group Pm (No. 6), 98 atoms in the conventional cell
Cell: a = 12.881 Å, b = 7.558 Å, c = 13.001 Å, β = 119.24 °
Sc: neighbours 7 to 9 O at 2.12–2.53 Å
H: neighbours 1 O at 0.97 Å
C: neighbours 3 F at 1.32 Å, 1 S at 1.83 Å
S: neighbours 3 O at 1.44–1.46 Å, 1 C at 1.83 Å
O: neighbours 0 to 1 S at 1.44–1.46 Å, 0 to 2 H at 0.97 Å, 0 to 1 Sc at 2.12–2.53 Å
F: neighbours 1 C at 1.32 Å
Volume 552.2 Å³ per formula unit, formation energy -7003 kJ/mol

### GaTaN2
Space group Pbca (No. 61), 64 atoms in the conventional cell
Cell: a = 5.748 Å, b = 10.387 Å, c = 15.495 Å
Ta ×8 at 0.2753 0.5167 0.3022; neighbours 4 N at 1.91–2.07 Å
Ta ×8 at 0.2441 0.7991 0.4527; neighbours 4 N at 1.93–2.03 Å
Ga ×8 at 0.7728 0.4913 0.4253; neighbours 3 N at 2.07–2.21 Å
Ga ×8 at 0.6175 0.7360 0.3283; neighbours 3 N at 2.13–2.26 Å
N ×8 at 0.5965 0.8056 0.4576; neighbours 2 Ta at 1.96–2.03 Å, 2 Ga at 2.13 Å
N ×8 at 0.0562 0.9269 0.3924; neighbours 2 Ta at 1.94 Å, 1 Ga at 2.07 Å
N ×8 at 0.2681 0.6826 0.3559; neighbours 2 Ta at 1.91–1.93 Å, 1 Ga at 2.13 Å
N ×8 at 0.0442 0.9464 0.1965; neighbours 2 Ta at 1.98–2.07 Å, 2 Ga at 2.21–2.26 Å
Volume 57.8 Å³ per formula unit, formation energy -159 kJ/mol


# Relaxed crystal structures (±1.2 kcal/mol per atom)

Er2Si4CN6
Space group P2_1/c (No. 14), 52 atoms in the conventional cell
Cell: a = 5.891 Å, b = 9.877 Å, c = 11.803 Å, β = 119.67 °
Er ×4 at 0.8451 0.0872 0.5823
Er ×4 at 0.1734 0.9303 0.9054
Si ×4 at 0.3353 0.2878 0.5796
Si ×4 at 0.8224 0.2736 0.8417
Si ×4 at 0.4978 0.0214 0.7505
Si ×4 at 0.2991 0.2944 0.8241
C ×4 at 0.4770 0.2093 0.7476
N ×4 at 0.4376 0.4567 0.5999
N ×4 at 0.7974 0.4479 0.8633
N ×4 at 0.2551 0.4646 0.7773
N ×4 at 0.9949 0.2125 0.0003
N ×4 at 0.9802 0.2377 0.7543
N ×4 at 0.4643 0.2853 0.9914
Volume 149.2 Å³ per formula unit, formation energy −414 kcal/mol

Fe3Pt
Space group Pm-3m (No. 221), 4 atoms in the conventional cell
Cell: a = 3.719 Å
Fe ×3 at 0.0000 0.5000 0.5000
Pt ×1 at 0.0000 0.0000 0.0000
Volume 51.4 Å³ per formula unit, formation energy −11 kcal/mol

MgTi4O8
Space group Cm (No. 8), 26 atoms in the conventional cell
Cell: a = 9.085 Å, b = 6.229 Å, c = 6.400 Å, β = 129.55 °
Mg ×2 at 0.5915 0.5000 0.1219
Ti ×2 at 0.7929 0.0000 0.2445
Ti ×4 at 0.1384 0.7344 0.6446
Ti ×2 at 0.3962 0.0000 0.1073
O ×2 at 0.1526 0.5000 0.8851
O ×4 at 0.8536 0.7034 0.3360
O ×2 at 0.6661 0.0000 0.4278
O ×2 at 0.6269 0.5000 0.8411
O ×4 at 0.9106 0.7308 0.9407
O ×2 at 0.5652 0.5000 0.4026
Volume 139.6 Å³ per formula unit, formation energy −927 kcal/mol

Sm10S19
Space group P4_2/n (No. 86), 58 atoms in the conventional cell, origin choice 2
Cell: a = 8.764 Å, c = 15.808 Å
Sm ×8 at 0.5556 0.8548 0.1026
Sm ×8 at 0.5405 0.8488 0.6226
Sm ×4 at 0.2500 0.7500 0.3863
S ×2 at 0.2500 0.2500 0.2500
S ×8 at 0.3030 0.9731 0.7504
S ×8 at 0.3833 0.9236 0.2502
S ×4 at 0.7500 0.2500 0.4340
S ×8 at 0.0533 0.3519 0.5618
S ×8 at 0.0488 0.3482 0.0741
Volume 607.1 Å³ per formula unit, formation energy −1406 kcal/mol

Tm4Ir
Space group P-1 (No. 2), 10 atoms in the conventional cell
Cell: a = 6.329 Å, b = 6.815 Å, c = 7.141 Å, α = 67.18 °, β = 71.02 °, γ = 84.63 °
Tm ×2 at 0.3406 0.3367 0.4437
Tm ×2 at 0.8129 0.1738 0.5741
Tm ×2 at 0.2626 0.9039 0.8946
Tm ×2 at 0.2483 0.3633 0.9924
Ir ×2 at 0.9782 0.4215 0.7415
Volume 134.1 Å³ per formula unit, formation energy −41 kcal/mol

Rb2CuC2O7
Space group P2_1/c (No. 14), 48 atoms in the conventional cell
Cell: a = 7.414 Å, b = 15.127 Å, c = 6.374 Å, β = 90.84 °
Rb ×4 at 0.0547 0.5979 0.2398
Rb ×4 at 0.4212 0.5875 0.7453
Cu ×4 at 0.2598 0.2387 0.0643
C ×4 at 0.4587 0.1390 0.2384
C ×4 at 0.0644 0.1427 0.7588
O ×4 at 0.2589 0.7452 0.4807
O ×4 at 0.4311 0.9139 0.6851
O ×4 at 0.3387 0.1167 0.0953
O ×4 at 0.4510 0.2235 0.2879
O ×4 at 0.0560 0.2143 0.8757
O ×4 at 0.1855 0.1414 0.6126
O ×4 at 0.0413 0.5795 0.7159
Volume 178.7 Å³ per formula unit, formation energy −371 kcal/mol